Crystal structures (calculated, ±0.03 eV/atom)

FeCO3
Space group Cc (No. 9), 20 atoms in the conventional cell
Cell: a = 6.292 Å, b = 5.024 Å, c = 7.322 Å, β = 105.61 °
Fe ×4 at 0.5009 0.3782 0.1324
C ×4 at 0.5051 0.0398 0.6554
O ×4 at 0.3826 0.8694 0.2696
O ×4 at 0.4469 0.4046 0.8469
O ×4 at 0.6114 0.7927 0.0926
Volume 55.7 Å³ per formula unit, formation energy -0.561 eV/atom

Fe2C2O7
Space group C2 (No. 5), 66 atoms in the conventional cell
Cell: a = 14.209 Å, b = 8.215 Å, c = 8.299 Å, β = 90.26 °
Fe ×4 at 0.6665 0.9996 0.1473
Fe ×4 at 0.6670 0.9994 0.7223
Fe ×4 at 0.5004 0.4996 0.7103
C ×4 at 0.1724 0.8329 0.7352
C ×4 at 0.3314 0.3246 0.7353
C ×4 at 0.4975 0.8399 0.7379
O ×2 at 0.5000 0.5008 0.5000
O ×4 at 0.5837 0.3348 0.2141
O ×4 at 0.6315 0.2153 0.6603
O ×4 at 0.7162 0.1953 0.2398
O ×4 at 0.6680 0.0002 0.9355
O ×4 at 0.2073 0.9444 0.3396
O ×4 at 0.5432 0.9759 0.2360
O ×4 at 0.8749 0.9545 0.2137
O ×4 at 0.7389 0.8264 0.2403
O ×4 at 0.5763 0.8379 0.6622
O ×4 at 0.5394 0.7076 0.2119
Volume 161.4 Å³ per formula unit, formation energy -1.465 eV/atom

FeC6O6
Space group P1 (No. 1), 13 atoms in the conventional cell
Cell: a = 5.158 Å, b = 6.118 Å, c = 6.359 Å, α = 69.91 °, β = 67.85 °, γ = 86.45 °
Fe ×1 at 0.9326 0.8332 0.1668
C ×1 at 0.4432 0.4037 0.8129
C ×1 at 0.4328 0.6808 0.1920
C ×1 at 0.4280 0.0522 0.4371
C ×1 at 0.6941 0.0454 0.4279
C ×1 at 0.9358 0.0483 0.4230
C ×1 at 0.1916 0.0537 0.4343
O ×1 at 0.2397 0.2973 0.8550
O ×1 at 0.5967 0.5982 0.2950
O ×1 at 0.5026 0.8808 0.9997
O ×1 at 0.1857 0.5991 0.2505
O ×1 at 0.7747 0.9937 0.9330
O ×1 at 0.6425 0.5136 0.7726
Volume 174.0 Å³ per formula unit, formation energy -0.406 eV/atom

Fe2OsC12O12
Space group Pc (No. 7), 108 atoms in the conventional cell
Cell: a = 8.130 Å, b = 22.098 Å, c = 11.345 Å, β = 129.61 °
Fe ×2 at 0.0211 0.1339 0.7504
Fe ×2 at 0.9261 0.6413 0.5567
Fe ×2 at 0.3483 0.9016 0.2877
Fe ×2 at 0.2846 0.6251 0.6191
Os ×2 at 0.2695 0.6116 0.8534
Os ×2 at 0.9997 0.8652 0.9985
C ×2 at 0.7651 0.9031 0.1213
C ×2 at 0.5247 0.3326 0.2589
C ×2 at 0.7755 0.5841 0.5637
C ×2 at 0.5631 0.5944 0.0223
C ×2 at 0.0967 0.8690 0.8819
C ×2 at 0.1963 0.4735 0.2929
C ×2 at 0.3283 0.3016 0.3945
C ×2 at 0.4932 0.8509 0.2587
C ×2 at 0.2968 0.8263 0.3604
C ×2 at 0.9148 0.0495 0.4610
C ×2 at 0.1554 0.3933 0.4585
C ×2 at 0.7111 0.1585 0.3349
C ×2 at 0.2799 0.6388 0.4602
C ×2 at 0.8816 0.7011 0.6422
C ×2 at 0.4133 0.5518 0.6743
C ×2 at 0.5629 0.9213 0.4827
C ×2 at 0.9150 0.7901 0.2054
C ×2 at 0.0978 0.7814 0.0559
C ×2 at 0.3691 0.9676 0.2041
C ×2 at 0.7148 0.6634 0.3630
C ×2 at 0.1246 0.7001 0.5692
C ×2 at 0.0187 0.5753 0.4943
C ×2 at 0.0473 0.8748 0.4197
C ×2 at 0.1469 0.9487 0.2898
O ×2 at 0.4901 0.5049 0.7046
O ×2 at 0.7003 0.0663 0.1071
O ×2 at 0.3914 0.7828 0.4295
O ×2 at 0.1537 0.2676 0.5859
O ×2 at 0.1564 0.1314 0.3145
O ×2 at 0.6009 0.9258 0.0443
O ×2 at 0.6803 0.3068 0.3458
O ×2 at 0.3656 0.7486 0.9217
O ×2 at 0.8517 0.2583 0.6819
O ×2 at 0.5751 0.3220 0.7411
O ×2 at 0.2849 0.6487 0.3640
O ×2 at 0.1315 0.2482 0.0530
O ×2 at 0.6704 0.4516 0.0602
O ×2 at 0.5372 0.1708 0.2375
O ×2 at 0.5919 0.8189 0.2462
O ×2 at 0.3896 0.0103 0.1578
O ×2 at 0.7401 0.4134 0.6209
O ×2 at 0.8466 0.7396 0.6908
O ×2 at 0.1123 0.0020 0.8059
O ×2 at 0.0555 0.1181 0.0227
O ×2 at 0.8604 0.0003 0.4357
O ×2 at 0.1555 0.4769 0.7604
O ×2 at 0.0853 0.6029 0.0188
O ×2 at 0.9590 0.4702 0.9266
Volume 392.6 Å³ per formula unit, formation energy -0.735 eV/atom

PbFe4C16O16
Space group P2_1/c (No. 14), 148 atoms in the conventional cell
Cell: a = 10.829 Å, b = 20.550 Å, c = 11.437 Å, β = 91.55 °
Fe ×4 at 0.9768 0.3657 0.3378
Fe ×4 at 0.9197 0.3569 0.0936
Fe ×4 at 0.5425 0.4095 0.2770
Fe ×4 at 0.6725 0.9702 0.7257
Pb ×4 at 0.7780 0.4157 0.2424
C ×4 at 0.5283 0.1133 0.6242
C ×4 at 0.1324 0.1646 0.8192
C ×4 at 0.0434 0.3013 0.0596
C ×4 at 0.3912 0.0522 0.7755
C ×4 at 0.9806 0.9513 0.1522
C ×4 at 0.5242 0.1742 0.8171
C ×4 at 0.9766 0.9255 0.4030
C ×4 at 0.0445 0.6381 0.5075
C ×4 at 0.1988 0.7940 0.4050
C ×4 at 0.3521 0.4917 0.9263
C ×4 at 0.1445 0.6154 0.0443
C ×4 at 0.7145 0.5433 0.3780
C ×4 at 0.2042 0.4178 0.8136
C ×4 at 0.5743 0.0702 0.9286
C ×4 at 0.5339 0.5806 0.2305
C ×4 at 0.9051 0.2131 0.8230
O ×4 at 0.7050 0.5297 0.7261
O ×4 at 0.0910 0.4680 0.0890
O ×4 at 0.9445 0.3555 0.5909
O ×4 at 0.7269 0.2452 0.5871
O ×4 at 0.1830 0.9016 0.6328
O ×4 at 0.7700 0.8159 0.1916
O ×4 at 0.1219 0.2330 0.5357
O ×4 at 0.5120 0.2274 0.8433
O ×4 at 0.1390 0.7637 0.6769
O ×4 at 0.3640 0.5021 0.0242
O ×4 at 0.4856 0.6309 0.9700
O ×4 at 0.4108 0.9398 0.9737
O ×4 at 0.4501 0.6139 0.2330
O ×4 at 0.1264 0.1167 0.3388
O ×4 at 0.2554 0.4433 0.5284
O ×4 at 0.9545 0.4953 0.6388
Volume 636.1 Å³ per formula unit, formation energy -0.716 eV/atom

Fe2C8SO10
Space group P2_1/c (No. 14), 84 atoms in the conventional cell
Cell: a = 8.634 Å, b = 12.895 Å, c = 12.395 Å, β = 114.01 °
Fe ×4 at 0.3419 0.7797 0.4124
Fe ×4 at 0.0694 0.6522 0.3343
C ×4 at 0.1419 0.9264 0.9705
C ×4 at 0.5421 0.1892 0.1399
C ×4 at 0.4555 0.7297 0.5634
C ×4 at 0.1721 0.9416 0.7736
C ×4 at 0.2219 0.8729 0.4608
C ×4 at 0.1304 0.1072 0.2719
C ×4 at 0.5334 0.1161 0.6070
C ×4 at 0.0536 0.2379 0.1117
S ×4 at 0.8731 0.2786 0.2630
O ×4 at 0.9856 0.1313 0.7910
O ×4 at 0.8498 0.4345 0.0130
O ×4 at 0.2591 0.4174 0.8415
O ×4 at 0.5452 0.9492 0.3791
O ×4 at 0.1434 0.2151 0.5850
O ×4 at 0.7703 0.5030 0.7643
O ×4 at 0.5375 0.8644 0.8302
O ×4 at 0.5299 0.6967 0.6552
O ×4 at 0.8284 0.2543 0.8597
O ×4 at 0.8055 0.4762 0.4468
Volume 315.1 Å³ per formula unit, formation energy -0.822 eV/atom